# Crystal structures of TcRhSi2 (computed, machine-learned potential, ±0.6 kcal/mol)

a) Cm, 53.6 Å³ per formula unit, relative energy 7.4 kcal/mol
   Si: 3 Rh at 2.44–2.47 Å, 3 Tc at 2.45 Å
   Si: 3 Rh at 2.44–2.54 Å, 3 Tc at 2.47–2.50 Å
   Tc: 6 Si at 2.45–2.50 Å, 5 Rh at 2.91–3.41 Å, 2 Tc at 2.98 Å
   Rh: 6 Si at 2.44–2.54 Å, 5 Tc at 2.91–3.41 Å, 2 Rh at 2.98 Å

b) Fm-3m, 50.4 Å³ per formula unit, relative energy 0.0 kcal/mol
   Si: 4 Rh at 2.54 Å, 4 Tc at 2.54 Å
   Tc: 8 Si at 2.54 Å, 6 Rh at 2.93 Å
   Rh: 8 Si at 2.54 Å, 6 Tc at 2.93 Å

* * *

# Crystal structures of Te2SO7 (±6 kJ/mol)

1) Pmn2_1, 141.3 Å³ per formula unit, energy above the lowest 0.0 kJ/mol; a = 8.819 Å, b = 6.935 Å, c = 4.621 Å
   Te (0.700, 0.322, 0.749): 4 O at 1.89–2.25 Å
   S (0.500, 0.023, 0.172): 4 O at 1.45–1.49 Å
   O (0.500, 0.826, 0.280): 1 S at 1.45 Å
   O (0.765, 0.407, 0.117): 2 Te at 1.89–2.00 Å
   O (0.362, 0.052, 0.991): 1 S at 1.49 Å, 1 Te at 2.25 Å
   O (0.000, 0.833, 0.905): 1 S at 1.47 Å
   O (0.000, 0.590, 0.341): 2 Te at 1.91 Å

2) Pmn2_1, 135.3 Å³ per formula unit, energy above the lowest 18.3 kJ/mol; a = 8.698 Å, b = 6.882 Å, c = 4.522 Å
   Te (0.695, 0.323, 0.176): 4 O at 1.91–2.32 Å
   S (0.500, 0.988, 0.711): 4 O at 1.46–1.55 Å
   O (0.785, 0.579, 0.282): 2 Te at 1.91–1.99 Å
   O (0.500, 0.441, 0.270): 2 Te at 1.93 Å
   O (0.360, 0.022, 0.542): 1 S at 1.46 Å
   O (0.000, 0.206, 0.343): 1 S at 1.46 Å
   O (0.500, 0.142, 0.961): 1 S at 1.55 Å, 2 Te at 2.32 Å

* * *

# Crystal structures of Te7O6F30 (±30 kJ/mol)

a) P-1, 585.4 Å³ per formula unit, relative energy 0.0 kJ/mol; a = 8.639 Å, b = 8.859 Å, c = 8.886 Å, α = 115.1 °, β = 99.7 °, γ = 99.5 °
   Te: 1 to 6 O at 1.89 Å, 0 to 5 F at 1.82 Å
   O: 2 Te at 1.89 Å
   F: 1 Te at 1.82 Å
b) R-3, 587.2 Å³ per formula unit, relative energy 1.0 kJ/mol; a = 8.642 Å, c = 27.235 Å
   Te: 0 to 5 F at 1.82 Å, 1 to 6 O at 1.89 Å
   O: 2 Te at 1.89 Å
   F: 1 Te at 1.82 Å

* * *

# Crystal structures of TeI (±1.3 kJ/mol)

a) C2/m, 73.9 Å³ per formula unit, relative energy 0.0 kJ/mol; a = 15.248 Å, b = 4.143 Å, c = 11.899 Å, β = 128.1 °
   Te (0.195, 0.500, 0.815): 2 I at 3.10 Å
   Te (0.072, 0.000, 0.835): 1 I at 2.74 Å
   I (0.653, 0.000, 0.185): 2 Te at 3.10 Å
   I (0.111, 0.000, 0.448): 1 Te at 2.74 Å

b) P-1, 74.9 Å³ per formula unit, relative energy 0.4 kJ/mol; a = 7.919 Å, b = 8.131 Å, c = 9.891 Å, α = 90.1 °, β = 103.2 °, γ = 104.3 °
   Te (0.271, 0.814, 0.811): 1 I at 2.74 Å
   Te (0.999, 0.519, 0.800): 1 I at 3.29 Å
   Te (0.725, 0.684, 0.710): 1 I at 2.74 Å
   Te (0.996, 0.995, 0.806): 2 I at 3.04–3.09 Å
   I (0.287, 0.817, 0.536): 1 Te at 2.74 Å
   I (0.712, 0.681, 0.431): 1 Te at 2.74 Å
   I (0.696, 0.157, 0.828): 1 Te at 3.04 Å
   I (0.300, 0.311, 0.935): 2 Te at 3.09–3.29 Å